Crystal structures of Li2HgBi (calculated, from a machine-learned potential, ±0.6 kcal/mol)

A) Fm-3m, 79.4 Å³ per formula unit, energy above the lowest 0.5 kcal/mol; a = 6.822 Å
   Li (0.750, 0.250, 0.750): 4 Hg at 2.95 Å, 4 Bi at 2.95 Å
   Hg (0.000, 0.500, 0.500): 8 Li at 2.95 Å, 6 Bi at 3.41 Å
   Bi (0.500, 0.000, 0.000): 8 Li at 2.95 Å, 6 Hg at 3.41 Å

B) I4/mmm, 80.3 Å³ per formula unit, energy above the lowest 0.0 kcal/mol; a = 4.671 Å, c = 7.359 Å
   Li (0.500, 0.000, 0.250): 4 Hg at 2.97 Å, 4 Bi at 2.97 Å
   Hg (0.500, 0.500, 0.000): 8 Li at 2.97 Å, 4 Bi at 3.30 Å
   Bi (0.500, 0.500, 0.500): 8 Li at 2.97 Å, 4 Hg at 3.30 Å

---

Crystal structures of Li2HgIn

a) Fm-3m, 69.9 Å³ per formula unit, relative energy 0.0 kcal/mol
   Li: 4 Hg at 2.83 Å, 4 In at 2.83 Å
   In: 8 Li at 2.83 Å, 6 Hg at 3.27 Å
   Hg: 8 Li at 2.83 Å, 6 In at 3.27 Å
b) P4/mmm, 70.2 Å³ per formula unit, relative energy 0.0 kcal/mol
   Li: 4 Hg at 2.84 Å, 4 In at 2.84 Å
   In: 8 Li at 2.84 Å, 4 Hg at 3.24 Å, 2 In at 3.34 Å
   Hg: 8 Li at 2.84 Å, 4 In at 3.24 Å